Crystal structures of CsBa3 (computed, ±0.6 kcal/mol)

a) Pm-3m, 283.3 Å³ per formula unit, energy above the lowest 0.5 kcal/mol
   Cs: 12 Ba at 4.64 Å
   Ba: 8 Ba at 4.64 Å, 4 Cs at 4.64 Å
b) I4/mmm, 282.7 Å³ per formula unit, energy above the lowest 0.0 kcal/mol
   Cs: 12 Ba at 4.62–4.65 Å
   Ba: 8 Ba at 4.62–4.65 Å, 4 Cs at 4.65 Å
   Ba: 4 Cs at 4.62 Å, 8 Ba at 4.65 Å
c) Fm-3m, 279.5 Å³ per formula unit, energy above the lowest 0.5 kcal/mol
   Cs: 14 Ba at 4.49–5.19 Å
   Ba: 10 Ba at 4.49–5.19 Å, 4 Cs at 4.49 Å
   Ba: 8 Ba at 4.49 Å, 6 Cs at 5.19 Å

---

Cs2CuBiM6 in Fm-3m (No. 225): M = Cl, Br and I (±0.7 kcal/mol per atom)

- Cs2CuBiCl6: a 10.401 Å, formation energy -355 kcal/mol
- Cs2CuBiBr6: a 10.921 Å, formation energy -289 kcal/mol
- Cs2CuBiI6: a 11.716 Å, formation energy -217 kcal/mol

---

Cs2KBiZ6 in Fm-3m (No. 225): Z = F, Cl and Br

- Cs2KBiF6: a 9.504 Å, volume per formula unit 214.6 Å³, Z–Bi distance 2.24 Å, energy of formation −636 kcal/mol
- Cs2KBiCl6: a 11.165 Å, volume per formula unit 348.0 Å³, Z–Bi distance 2.67 Å, energy of formation −419 kcal/mol
- Cs2KBiBr6: a 11.710 Å, volume per formula unit 401.4 Å³, Z–Bi distance 2.81 Å, energy of formation −349 kcal/mol

---

Crystal structures of CsMg14BiO16 (±20 kJ/mol)

A) P1, 365.4 Å³ per formula unit, energy above the lowest 463.5 kJ/mol
   Cs: 10 O at 2.62–3.97 Å
   Mg: 4 to 6 O at 1.98–2.53 Å
   Bi: 5 O at 2.14–2.56 Å
   O: 2 to 6 Mg at 1.98–2.53 Å, 0 to 2 Cs at 2.62–3.97 Å, 0 to 2 Bi at 2.14–2.56 Å

B) Pm, 393.3 Å³ per formula unit, energy above the lowest 0.0 kJ/mol
   Cs: 7 O at 2.81–3.89 Å
   Mg: 5 to 6 O at 1.94–2.39 Å
   Bi: 4 O at 2.08–2.23 Å
   O: 3 to 6 Mg at 1.94–2.39 Å, 0 to 2 Cs at 2.81–3.89 Å, 0 to 2 Bi at 2.08–2.23 Å

---

Crystal structures of CsMgBiO3 (±0.9 kcal/mol)

A) R3m, 135.6 Å³ per formula unit, relative energy 16.5 kcal/mol; a = 6.319 Å, c = 11.764 Å
   Cs (0.333, 0.667, 0.561): 9 O at 3.30–3.36 Å
   Mg (0.333, 0.667, 0.982): 3 O at 1.89 Å
   Bi (0.333, 0.667, 0.237): 3 O at 2.04 Å
   O (0.172, 0.828, 0.324): 1 Mg at 1.89 Å, 1 Bi at 2.04 Å, 3 Cs at 3.30–3.36 Å

B) P1, 122.0 Å³ per formula unit, relative energy 0.0 kcal/mol; a = 3.640 Å, b = 5.185 Å, c = 6.767 Å, α = 73.1 °, β = 87.9 °, γ = 87.1 °
   Cs (0.275, 0.197, 0.889): 6 O at 2.96–3.69 Å
   Mg (0.836, 0.913, 0.487): 4 O at 1.93–2.05 Å
   Bi (0.425, 0.539, 0.329): 5 O at 2.11–2.76 Å
   O (0.337, 0.739, 0.559): 2 Mg at 2.00–2.05 Å, 1 Bi at 2.11 Å, 2 Cs at 3.05–3.69 Å
   O (0.813, 0.271, 0.521): 1 Mg at 1.93 Å, 2 Bi at 2.12–2.76 Å, 2 Cs at 2.97–3.06 Å
   O (0.813, 0.841, 0.216): 1 Mg at 1.98 Å, 2 Bi at 2.12–2.66 Å, 2 Cs at 2.96–3.11 Å

---

Crystal structures of Cs5BiMo4O16 (±17 kJ/mol)

A) P-1, 507.3 Å³ per formula unit, energy above the lowest 0.0 kJ/mol; a = 8.274 Å, b = 10.349 Å, c = 13.165 Å, α = 84.7 °, β = 73.1 °, γ = 70.2 °
   Cs: 10 to 12 O at 2.87–3.84 Å
   Bi: 6 O at 2.13–2.88 Å
   Mo: 4 O at 1.73–1.85 Å
   O: 1 Mo at 1.73–1.85 Å, 2 to 4 Cs at 2.87–3.84 Å, 0 to 1 Bi at 2.13–2.88 Å

B) Cc, 507.8 Å³ per formula unit, energy above the lowest 0.8 kJ/mol; a = 8.300 Å, b = 25.097 Å, c = 10.365 Å, β = 109.8 °
   Cs: 10 to 12 O at 2.86–3.81 Å
   Bi: 6 O at 2.17–2.66 Å
   Mo: 4 O at 1.73–1.85 Å
   O: 1 Mo at 1.73–1.85 Å, 2 to 4 Cs at 2.86–3.81 Å, 0 to 1 Bi at 2.17–2.66 Å

---

Crystal structures of Cs4BiSbCl12 (±7 meV/atom)

A) I4_1/amd, 553.6 Å³ per formula unit, relative energy 0 meV/atom; a = 10.321 Å, c = 20.787 Å; origin choice 2
   Cs (0.228, 0.000, 0.000): 12 Cl at 3.49–3.82 Å
   Bi (0.000, 0.250, 0.875): 6 Cl at 2.69 Å
   Sb (0.500, 0.750, 0.875): 6 Cl at 2.37 Å
   Cl (0.500, 0.011, 0.370): 1 Bi at 2.70 Å, 4 Cs at 3.59 Å
   Cl (0.500, 0.750, 0.246): 1 Bi at 2.69 Å, 4 Cs at 3.49 Å
   Cl (0.500, 0.750, 0.989): 1 Sb at 2.37 Å, 4 Cs at 3.82 Å
   Cl (0.500, 0.980, 0.876): 1 Sb at 2.37 Å, 4 Cs at 3.70–3.82 Å
B) P4/mmm, 553.2 Å³ per formula unit, relative energy 2 meV/atom; a = 7.389 Å, c = 10.132 Å
   Cs (0.500, 0.000, 0.769): 12 Cl at 3.51–3.79 Å
   Bi (0.000, 0.000, 0.000): 6 Cl at 2.69–2.71 Å
   Sb (0.500, 0.500, 0.500): 6 Cl at 2.36 Å
   Cl (0.000, 0.000, 0.733): 1 Bi at 2.71 Å, 4 Cs at 3.71 Å
   Cl (0.500, 0.500, 0.267): 1 Sb at 2.36 Å, 4 Cs at 3.71 Å
   Cl (0.727, 0.727, 0.500): 1 Sb at 2.38 Å, 4 Cs at 3.79 Å
   Cl (0.257, 0.257, 0.000): 1 Bi at 2.69 Å, 4 Cs at 3.51 Å

---

Relaxed crystal structures (±1.5 kcal/mol per atom)

### Cs3Bi11Se18
Space group Pnma (No. 62), 128 atoms in the conventional cell
Cell: a = 23.287 Å, b = 12.475 Å, c = 13.619 Å
Cs ×4 at 0.6319 0.7500 0.5427; neighbours 9 Se at 3.60–3.98 Å
Cs ×8 at 0.6344 0.0843 0.5365; neighbours 9 Se at 3.63–3.97 Å
Bi ×8 at 0.8262 0.5855 0.6700; neighbours 6 Se at 2.72–3.11 Å
Bi ×4 at 0.8285 0.2500 0.6607; neighbours 6 Se at 2.77–3.06 Å
Bi ×8 at 0.5274 0.5817 0.2794; neighbours 6 Se at 2.73–3.23 Å
Bi ×4 at 0.5238 0.2500 0.2699; neighbours 6 Se at 2.82–3.12 Å
Bi ×8 at 0.5777 0.5911 0.9493; neighbours 6 Se at 2.78–3.11 Å
Bi ×4 at 0.5761 0.2500 0.9651; neighbours 6 Se at 2.92–2.96 Å
Bi ×8 at 0.7139 0.0710 0.8433; neighbours 6 Se at 2.67–3.32 Å
Se ×4 at 0.5982 0.7500 0.8104; neighbours 3 Bi at 2.78–3.04 Å, 1 Cs at 3.73 Å
Se ×8 at 0.5974 0.0850 0.8135; neighbours 4 Bi at 2.75–3.17 Å, 1 Cs at 3.87 Å
Se ×8 at 0.7120 0.5889 0.7135; neighbours 2 Bi at 2.67–2.72 Å, 2 Cs at 3.60–3.71 Å
Se ×4 at 0.7132 0.2500 0.7104; neighbours 3 Bi at 2.77–2.87 Å, 2 Cs at 3.64 Å
Se ×4 at 0.8551 0.7500 0.8126; neighbours 3 Bi at 2.88–2.90 Å, 2 Cs at 3.69 Å
Se ×8 at 0.8522 0.0865 0.8158; neighbours 4 Bi at 2.85–3.25 Å, 2 Cs at 3.70–3.72 Å
Se ×4 at 0.5449 0.7500 0.1020; neighbours 6 Bi at 2.96–3.23 Å
Se ×8 at 0.5458 0.0819 0.1047; neighbours 6 Bi at 2.92–3.16 Å
Se ×8 at 0.5006 0.5825 0.5971; neighbours 2 Bi at 2.73–2.82 Å, 3 Cs at 3.63–3.84 Å
Se ×4 at 0.5000 0.2500 0.5957; neighbours 2 Bi at 2.78 Å, 3 Cs at 3.60–3.84 Å
Se ×8 at 0.6957 0.5827 0.0168; neighbours 4 Bi at 2.90–3.07 Å, 1 Cs at 3.97 Å
Se ×4 at 0.6976 0.2500 0.0211; neighbours 5 Bi at 2.93–3.32 Å, 1 Cs at 3.98 Å
Volume 989.1 Å³ per formula unit, formation energy -371 kcal/mol

### KNa2AlF6
Space group Fm-3m (No. 225), 40 atoms in the conventional cell
Cell: a = 8.399 Å
K ×4 at 0.5000 0.0000 0.0000; neighbours 6 F at 2.41 Å
Na ×8 at 0.7500 0.2500 0.7500
Al ×4 at 0.0000 0.0000 0.0000; neighbours 6 F at 1.79 Å
F ×24 at 0.5000 0.0000 0.7133; neighbours 1 Al at 1.79 Å, 1 K at 2.41 Å
Volume 148.1 Å³ per formula unit, formation energy -754 kcal/mol

### UNiSn
Space group F-43m (No. 216), 12 atoms in the conventional cell
Cell: a = 6.353 Å
U ×4 at 0.5000 0.0000 0.5000; neighbours 4 Ni at 2.75 Å, 6 Sn at 3.18 Å, 12 U at 4.49 Å
Ni ×4 at 0.7500 0.7500 0.2500; neighbours 4 Sn at 2.75 Å, 4 U at 2.75 Å
Sn ×4 at 0.5000 0.0000 0.0000; neighbours 4 Ni at 2.75 Å, 6 U at 3.18 Å
Volume 64.1 Å³ per formula unit, formation energy -31 kcal/mol

### YbCu4Al8
Space group I4/mmm (No. 139), 26 atoms in the conventional cell
Cell: a = 8.766 Å, c = 5.113 Å
Yb ×2 at 0.5000 0.5000 0.5000; neighbours 12 Al at 3.04–3.20 Å, 8 Cu at 3.35 Å
Al ×8 at 0.8467 0.5000 0.5000; neighbours 4 Cu at 2.67 Å, 5 Al at 2.69–2.80 Å, 1 Yb at 3.04 Å
Al ×8 at 0.2808 0.5000 0.0000; neighbours 4 Cu at 2.55 Å, 6 Al at 2.72–2.80 Å, 2 Yb at 3.20 Å
Cu ×8 at 0.7500 0.7500 0.2500; neighbours 8 Al at 2.55–2.67 Å, 2 Cu at 2.56 Å, 2 Yb at 3.35 Å
Volume 196.4 Å³ per formula unit, formation energy -86 kcal/mol